Reaction energies between solids at 0 K (calculated)

Ag2Se + Y2Se3 = 2 AgYSe2
Formation energies (eV): Ag2Se −0.43; Y2Se3 −10.98; AgYSe2 −5.76.
ΔE = 2×(−5.76) − 1×(−0.43) − 1×(−10.98) = −0.11 ± 0.2 eV

8 ThO2 + Nd2O3 = Nd2Th8O19
Formation energies (eV): ThO2 −12.791; Nd2O3 −18.724; Nd2Th8O19 −120.262.
ΔE = 1×(−120.262) − 8×(−12.791) − 1×(−18.724) ≈ 0.79 ± 0.5 eV

FeS + ZnS = ZnFeS2
Formation energies (eV): FeS −0.93; ZnS −2.09; ZnFeS2 −2.97.
ΔE = 1×(−2.97) − 1×(−0.93) − 1×(−2.09) = 0.05 ± 0.09 eV

WO3 + 3 Y2O3 = Y6WO12
Formation energies (eV): WO3 −8.82; Y2O3 −19.94; Y6WO12 −70.26.
ΔE = 1×(−70.26) − 1×(−8.82) − 3×(−19.94) = −1.62 ± 0.3 eV

2 ZrF4 + NdF3 = NdZr2F11
Formation energies (eV): ZrF4 −19.887; NdF3 −17.610; NdZr2F11 −57.214.
ΔE = 1×(−57.214) − 2×(−19.887) − 1×(−17.610) ≈ 0.17 ± 0.1 eV

K2O + 2 SeO2 = K2Se2O5
Formation energies (eV): K2O −3.63; SeO2 −2.38; K2Se2O5 −13.09.
ΔE = 1×(−13.09) − 1×(−3.63) − 2×(−2.38) = −4.70 ± 0.3 eV